Relaxed crystal structures (calculated, from a machine-learned potential, ±0.05 eV per atom)

### CuGdSe2ClO6
Space group P-1 (No. 2), 44 atoms in the conventional cell
Cell: a = 6.987 Å, b = 9.052 Å, c = 11.930 Å, α = 70.58 °, β = 73.18 °, γ = 70.56 °
Gd ×2 at 0.7656 0.3872 0.5703; neighbours 8 O at 2.35–2.58 Å, 1 Cl at 2.82 Å
Gd ×2 at 0.2484 0.9150 0.0854; neighbours 7 O at 2.31–2.46 Å, 1 Cl at 2.82 Å
Cu ×2 at 0.5815 0.6259 0.8397; neighbours 3 O at 1.92–2.00 Å, 2 Cl at 2.35–2.77 Å
Cu ×2 at 0.9234 0.8519 0.6527; neighbours 3 O at 1.92–1.97 Å, 2 Cl at 2.31–2.87 Å
Se ×2 at 0.5316 0.9340 0.2522; neighbours 3 O at 1.68–1.70 Å
Se ×2 at 0.9173 0.2665 0.0956; neighbours 3 O at 1.68–1.71 Å
Se ×2 at 0.4427 0.7377 0.5916; neighbours 3 O at 1.71 Å
Se ×2 at 0.0358 0.4074 0.7473; neighbours 3 O at 1.68–1.70 Å
Cl ×2 at 0.5678 0.6436 0.0345; neighbours 2 Cu at 2.35–2.77 Å, 1 Gd at 2.82 Å
Cl ×2 at 0.1076 0.1195 0.5414; neighbours 2 Cu at 2.31–2.87 Å, 1 Gd at 2.82 Å
O ×2 at 0.9887 0.1511 0.9950; neighbours 1 Se at 1.71 Å, 2 Gd at 2.45 Å
O ×2 at 0.6384 0.1771 0.7221; neighbours 1 Se at 1.70 Å, 2 Gd at 2.36–2.44 Å
O ×2 at 0.2030 0.7068 0.6175; neighbours 1 Se at 1.71 Å, 1 Cu at 1.97 Å, 1 Gd at 2.58 Å
O ×2 at 0.1100 0.7189 0.2359; neighbours 1 Se at 1.70 Å, 2 Gd at 2.31–2.48 Å
O ×2 at 0.4551 0.3528 0.5250; neighbours 1 Se at 1.71 Å, 2 Gd at 2.46–2.52 Å
O ×2 at 0.6259 0.9062 0.6957; neighbours 1 Se at 1.68 Å, 1 Cu at 1.92 Å
O ×2 at 0.0701 0.1226 0.1915; neighbours 1 Se at 1.71 Å, 1 Cu at 1.96 Å, 1 Gd at 2.41 Å
O ×2 at 0.3111 0.7736 0.8299; neighbours 1 Se at 1.68 Å, 1 Cu at 1.93 Å
O ×2 at 0.4358 0.4249 0.3072; neighbours 1 Se at 1.71 Å, 1 Cu at 2.00 Å, 1 Gd at 2.42 Å
O ×2 at 0.1234 0.4592 0.1743; neighbours 1 Se at 1.68 Å, 1 Cu at 1.92 Å
O ×2 at 0.0084 0.5018 0.6019; neighbours 1 Se at 1.70 Å, 2 Gd at 2.35–2.43 Å
O ×2 at 0.5420 0.9943 0.0998; neighbours 1 Se at 1.70 Å, 2 Gd at 2.33–2.45 Å
Volume 164.3 Å³ per formula unit, formation energy -18.33 eV per formula unit

### CuH2Cl2
Space group P1 (No. 1), 10 atoms in the conventional cell
Cell: a = 3.441 Å, b = 6.773 Å, c = 7.525 Å, α = 81.47 °, β = 79.84 °, γ = 78.16 °
Cu ×1 at 0.9100 0.1466 0.8892; neighbours 1 H at 1.59 Å, 2 Cl at 2.29–2.31 Å
Cu ×1 at 0.4867 0.2079 0.6401; neighbours 2 H at 1.74–1.76 Å, 2 Cl at 2.47–2.55 Å
H ×1 at 0.9664 0.2277 0.6786; neighbours 3 Cu at 1.59–1.76 Å
H ×1 at 0.5624 0.9274 0.3456; neighbours 1 Cl at 1.30 Å
H ×1 at 0.9380 0.5766 0.8345; neighbours 1 Cl at 1.28 Å
H ×1 at 0.3983 0.3335 0.2527; neighbours 1 Cl at 1.30 Å
Cl ×1 at 0.3550 0.0947 0.0964; neighbours 2 Cu at 2.29–2.31 Å
Cl ×1 at 0.1470 0.6635 0.9138; neighbours 1 H at 1.28 Å
Cl ×1 at 0.7229 0.8790 0.4938; neighbours 1 H at 1.30 Å, 1 Cu at 2.55 Å
Cl ×1 at 0.5134 0.4430 0.3553; neighbours 1 H at 1.30 Å, 1 Cu at 2.47 Å
Volume 83.9 Å³ per formula unit, formation energy -2.11 eV per formula unit

### K2CuH2Cl4
Space group I4/mmm (No. 139), 18 atoms in the conventional cell
Cell: a = 6.877 Å, c = 8.085 Å
K ×4 at 0.5000 0.0000 0.7500; neighbours 8 Cl at 3.16 Å
Cu ×2 at 0.0000 0.0000 0.0000; neighbours 2 H at 1.56 Å, 4 Cl at 2.30 Å
H ×4 at 0.5000 0.5000 0.6928; neighbours 1 Cu at 1.56 Å
Cl ×8 at 0.7364 0.7364 0.5000; neighbours 1 Cu at 2.30 Å, 4 K at 3.16 Å
Volume 191.2 Å³ per formula unit, formation energy -7.42 eV per formula unit

### K2Cu5H8Cl8O6
Space group P2_1/c (No. 14), 58 atoms in the conventional cell
Cell: a = 11.526 Å, b = 6.487 Å, c = 11.654 Å, β = 91.08 °
K ×4 at 0.9182 0.4001 0.1801; neighbours 2 O at 2.75–2.89 Å, 7 Cl at 3.17–3.49 Å
Cu ×2 at 0.5000 0.0000 0.5000; neighbours 2 O at 1.96 Å, 4 Cl at 2.31–2.88 Å
Cu ×4 at 0.7180 0.9966 0.3009; neighbours 2 O at 1.97–2.02 Å, 3 Cl at 2.22–2.88 Å
Cu ×4 at 0.4875 0.1600 0.2400; neighbours 3 O at 1.96–2.00 Å, 3 Cl at 2.29–2.68 Å
H ×4 at 0.6051 0.9025 0.1256; neighbours 1 O at 0.97 Å
H ×4 at 0.6158 0.2725 0.4111; neighbours 1 O at 0.97 Å
H ×4 at 0.8576 0.6627 0.4293; neighbours 1 O at 0.96 Å
H ×4 at 0.9353 0.4748 0.4332; neighbours 1 O at 0.96 Å
Cl ×4 at 0.3608 0.9073 0.3647; neighbours 3 Cu at 2.31–2.68 Å, 1 K at 3.25 Å
Cl ×4 at 0.3724 0.1469 0.0778; neighbours 3 Cu at 2.29–2.88 Å
Cl ×4 at 0.8568 0.1247 0.4144; neighbours 1 Cu at 2.22 Å, 3 K at 3.17–3.35 Å
Cl ×4 at 0.8380 0.8809 0.1686; neighbours 1 Cu at 2.22 Å, 3 K at 3.25–3.49 Å
O ×4 at 0.5826 0.9159 0.2052; neighbours 1 H at 0.97 Å, 3 Cu at 1.96 Å
O ×4 at 0.5877 0.1413 0.3814; neighbours 1 H at 0.97 Å, 3 Cu at 1.96–2.02 Å
O ×4 at 0.9288 0.6097 0.3988; neighbours 2 H at 0.96 Å, 2 K at 2.75–2.89 Å
Volume 435.6 Å³ per formula unit, formation energy -33.24 eV per formula unit

### LiCuH4Cl3O2
Space group P2_1/c (No. 14), 44 atoms in the conventional cell
Cell: a = 6.038 Å, b = 10.981 Å, c = 9.069 Å, β = 109.60 °
Li ×4 at 0.9432 0.5270 0.8371; neighbours 3 O at 1.98–2.03 Å, 2 Cl at 2.47–2.64 Å
Cu ×4 at 0.3316 0.5089 0.6165; neighbours 4 Cl at 2.26–2.31 Å, 1 O at 2.47 Å
H ×4 at 0.6149 0.6437 0.8984; neighbours 1 O at 0.97 Å
H ×4 at 0.6633 0.7070 0.7608; neighbours 1 O at 0.97 Å
H ×4 at 0.1013 0.8139 0.5575; neighbours 1 O at 0.97 Å
H ×4 at 0.3127 0.8935 0.5621; neighbours 1 O at 0.97 Å
Cl ×4 at 0.0311 0.6302 0.6209; neighbours 1 Cu at 2.26 Å, 1 Li at 2.47 Å
Cl ×4 at 0.6991 0.8952 0.6781; neighbours 1 Cu at 2.30 Å, 1 Li at 2.64 Å
Cl ×4 at 0.3875 0.8798 0.9159; neighbours 2 Cu at 2.30 Å
O ×4 at 0.6509 0.6272 0.8041; neighbours 2 H at 0.97 Å, 1 Li at 2.02 Å, 1 Cu at 2.47 Å
O ×4 at 0.1429 0.8956 0.5345; neighbours 2 H at 0.97 Å, 2 Li at 1.98–2.03 Å
Volume 141.6 Å³ per formula unit, formation energy -13.48 eV per formula unit

### MgCuPb2H4Cl2O4
Space group Pm (No. 6), 14 atoms in the conventional cell
Cell: a = 5.748 Å, b = 5.754 Å, c = 6.447 Å, β = 94.12 °
Mg ×1 at 0.5060 0.5000 0.9723; neighbours 4 O at 2.02–2.04 Å
Cu ×1 at 0.0454 0.5000 0.1701; neighbours 4 O at 2.15–2.29 Å, 1 Cl at 2.30 Å
H ×2 at 0.3233 0.1607 0.1129; neighbours 1 O at 0.96 Å
H ×2 at 0.7175 0.8287 0.1504; neighbours 1 O at 0.96 Å
Pb ×1 at 0.9721 0.0000 0.8303; neighbours 4 O at 2.37–2.41 Å
Pb ×1 at 0.4383 0.5000 0.4916; neighbours 4 Cl at 2.84–2.92 Å
Cl ×1 at 0.9455 0.5000 0.5095; neighbours 1 Cu at 2.30 Å, 2 Pb at 2.84–2.91 Å
Cl ×1 at 0.4913 0.0000 0.4321; neighbours 2 Pb at 2.92 Å
O ×2 at 0.2509 0.2593 0.0058; neighbours 1 H at 0.96 Å, 1 Mg at 2.04 Å, 1 Cu at 2.15 Å, 1 Pb at 2.41 Å
O ×2 at 0.7586 0.7412 0.0308; neighbours 1 H at 0.96 Å, 1 Mg at 2.02 Å, 1 Cu at 2.29 Å, 1 Pb at 2.37 Å
Volume 212.7 Å³ per formula unit, formation energy -16.02 eV per formula unit

### Cu6Mo2H2Te2Cl4O15
Space group P1 (No. 1), 31 atoms in the conventional cell
Cell: a = 6.134 Å, b = 6.329 Å, c = 11.973 Å, α = 82.23 °, β = 85.51 °, γ = 85.30 °
Cu ×1 at 0.3440 0.4680 0.1058; neighbours 3 O at 1.93–1.99 Å, 2 Cl at 2.26–2.71 Å
Cu ×1 at 0.6559 0.5285 0.8966; neighbours 3 O at 1.93–1.99 Å, 2 Cl at 2.24–2.71 Å
Cu ×1 at 0.0125 0.1025 0.1066; neighbours 4 O at 1.93–1.96 Å
Cu ×1 at 0.9878 0.8951 0.8977; neighbours 4 O at 1.91–1.95 Å
Cu ×1 at 0.3287 0.9702 0.3081; neighbours 3 O at 1.90–1.95 Å, 2 Cl at 2.24–2.82 Å
Cu ×1 at 0.6637 0.0484 0.6958; neighbours 3 O at 1.91–1.98 Å, 2 Cl at 2.24–2.65 Å
Te ×1 at 0.1634 0.3807 0.8419; neighbours 3 O at 1.87–1.89 Å
Te ×1 at 0.8348 0.6175 0.1608; neighbours 3 O at 1.87–1.89 Å
Mo ×1 at 0.1497 0.9515 0.6107; neighbours 5 O at 1.69–2.08 Å
Mo ×1 at 0.8494 0.0413 0.3957; neighbours 6 O at 1.70–2.42 Å
H ×1 at 0.8147 0.5687 0.4442; neighbours 1 O at 0.97 Å
H ×1 at 0.0602 0.5958 0.4170; neighbours 1 O at 0.97 Å
Cl ×1 at 0.3471 0.5305 0.2871; neighbours 2 Cu at 2.26–2.82 Å
Cl ×1 at 0.6665 0.4589 0.7178; neighbours 2 Cu at 2.24–2.65 Å
Cl ×1 at 0.4858 0.0478 0.1338; neighbours 2 Cu at 2.24–2.71 Å
Cl ×1 at 0.5082 0.9462 0.8683; neighbours 2 Cu at 2.24–2.71 Å
O ×1 at 0.6388 0.5469 0.0619; neighbours 1 Te at 1.87 Å, 2 Cu at 1.93–1.99 Å
O ×1 at 0.3608 0.4494 0.9409; neighbours 1 Te at 1.87 Å, 2 Cu at 1.93–1.99 Å
O ×1 at 0.2188 0.6873 0.6430; neighbours 1 Mo at 1.69 Å
O ×1 at 0.7986 0.3095 0.3595; neighbours 1 Mo at 1.70 Å
O ×1 at 0.0137 0.1761 0.9423; neighbours 1 Te at 1.89 Å, 2 Cu at 1.95 Å
O ×1 at 0.9860 0.8219 0.0615; neighbours 1 Te at 1.89 Å, 2 Cu at 1.95 Å
O ×1 at 0.1685 0.9992 0.4492; neighbours 1 Cu at 1.91 Å, 2 Mo at 1.91–2.09 Å
O ×1 at 0.8356 0.0312 0.5566; neighbours 1 Cu at 1.91 Å, 2 Mo at 1.92–2.08 Å
O ×1 at 0.0281 0.9844 0.2628; neighbours 1 Mo at 1.92 Å, 2 Cu at 1.93–1.95 Å
O ×1 at 0.9683 0.0086 0.7419; neighbours 1 Mo at 1.91 Å, 2 Cu at 1.91–1.98 Å
O ×1 at 0.6044 0.9341 0.3733; neighbours 1 Mo at 1.75 Å, 1 Cu at 1.90 Å
O ×1 at 0.3778 0.0878 0.6324; neighbours 1 Mo at 1.76 Å, 1 Cu at 1.95 Å
O ×1 at 0.0439 0.3945 0.1287; neighbours 1 Te at 1.89 Å, 2 Cu at 1.93 Å
O ×1 at 0.9564 0.6033 0.8766; neighbours 1 Te at 1.88 Å, 2 Cu at 1.92 Å
O ×1 at 0.9281 0.6628 0.4506; neighbours 2 H at 0.97 Å, 1 Mo at 2.42 Å
Volume 457.9 Å³ per formula unit, formation energy -37.70 eV per formula unit

### CuH3NCl
Space group I2_13 (No. 199), 48 atoms in the conventional cell
Cell: a = 8.371 Å
Cu ×8 at 0.6314 0.8686 0.1314; neighbours 1 N at 1.90 Å, 1 Cl at 2.11 Å
H ×24 at 0.3306 0.1616 0.6961; neighbours 1 N at 1.02 Å
N ×8 at 0.7378 0.2622 0.7622; neighbours 3 H at 1.02 Å, 1 Cu at 1.90 Å
Cl ×8 at 0.4858 0.0142 0.9858; neighbours 1 Cu at 2.11 Å
Volume 73.3 Å³ per formula unit, formation energy -3.15 eV per formula unit